## Relaxed crystal structures (calculated, ±0.05 eV per atom)

HfTaSi
Space group Amm2 (No. 38), 24 atoms in the conventional cell
Cell: a = 8.653 Å, b = 5.408 Å, c = 9.037 Å
Hf ×4 at 0.1830 0.0000 0.6693; neighbours 7 Si at 3.07–3.15 Å, 5 Ta at 3.12–3.13 Å, 4 Hf at 3.17–3.26 Å
Hf ×4 at 0.3061 0.0000 0.3315; neighbours 5 Si at 3.00–3.15 Å, 7 Ta at 3.07–3.18 Å, 4 Hf at 3.23–3.36 Å
Ta ×2 at 0.0000 0.0000 0.1604; neighbours 6 Si at 2.59–2.67 Å, 6 Hf at 3.07–3.13 Å
Ta ×4 at 0.5000 0.7572 0.5869; neighbours 4 Ta at 2.59–2.78 Å, 2 Si at 2.66 Å, 6 Hf at 3.10–3.14 Å
Ta ×2 at 0.5000 0.0000 0.8335; neighbours 4 Ta at 2.59–2.68 Å, 2 Si at 2.63 Å, 6 Hf at 3.12–3.18 Å
Si ×4 at 0.2530 0.0000 0.0038; neighbours 4 Ta at 2.61–2.66 Å, 6 Hf at 3.00–3.15 Å
Si ×4 at 0.0000 0.2322 0.4116; neighbours 1 Si at 2.51 Å, 2 Ta at 2.59–2.67 Å, 6 Hf at 3.02–3.08 Å
Volume 52.9 Å³ per formula unit, formation energy -1.02 eV per formula unit

Tb2Hf3Si4
Space group P4_12_12 (No. 92), 36 atoms in the conventional cell
Cell: a = 7.239 Å, c = 13.317 Å
Tb ×8 at 0.9955 0.3446 0.2148; neighbours 7 Si at 2.86–3.23 Å, 8 Hf at 3.37–3.86 Å, 3 Tb at 3.60–3.69 Å
Hf ×4 at 0.1749 0.1749 0.0000; neighbours 6 Si at 2.77–2.89 Å, 4 Hf at 3.13 Å, 4 Tb at 3.37–3.41 Å
Hf ×8 at 0.1481 0.9982 0.3746; neighbours 6 Si at 2.68–2.78 Å, 4 Hf at 3.13–3.68 Å, 6 Tb at 3.47–3.86 Å
Si ×8 at 0.3603 0.2960 0.3167; neighbours 1 Si at 2.54 Å, 4 Hf at 2.68–2.89 Å, 4 Tb at 2.86–3.23 Å
Si ×8 at 0.2949 0.0490 0.1857; neighbours 1 Si at 2.54 Å, 5 Hf at 2.68–2.85 Å, 3 Tb at 2.92–3.07 Å
Volume 174.5 Å³ per formula unit, formation energy -8.11 eV per formula unit
Same arrangement of atoms: Sc2V3Si4, U2Nb3Si4, Er2Ti3Si4, Tb2Ti3Si4

HfSiTe
Space group P4/nmm (No. 129), 6 atoms in the conventional cell, origin choice 2
Cell: a = 3.635 Å, c = 9.849 Å
Hf ×2 at 0.7500 0.7500 0.7872; neighbours 4 Si at 2.77 Å, 4 Te at 2.91 Å, 4 Hf at 3.64 Å
Si ×2 at 0.7500 0.2500 0.0000; neighbours 4 Si at 2.57 Å, 4 Hf at 2.77 Å
Te ×2 at 0.2500 0.2500 0.6489; neighbours 4 Hf at 2.91 Å
Volume 65.1 Å³ per formula unit, formation energy -2.46 eV per formula unit
Same arrangement of atoms: HfGeTe

HfVSi
Space group Amm2 (No. 38), 24 atoms in the conventional cell
Cell: a = 8.465 Å, b = 5.168 Å, c = 8.611 Å
Hf ×4 at 0.1847 0.0000 0.3322; neighbours 7 Si at 2.93–3.00 Å, 5 V at 3.01 Å, 4 Hf at 3.09–3.13 Å
Hf ×4 at 0.3106 0.0000 0.6684; neighbours 5 Si at 2.82–3.03 Å, 7 V at 2.97–3.04 Å, 4 Hf at 3.09–3.21 Å
V ×2 at 0.0000 0.0000 0.8403; neighbours 6 Si at 2.48–2.56 Å, 6 Hf at 3.02 Å
V ×4 at 0.5000 0.2359 0.4119; neighbours 4 V at 2.43–2.73 Å, 2 Si at 2.54 Å, 6 Hf at 2.97–3.01 Å
V ×2 at 0.5000 0.0000 0.1681; neighbours 4 V at 2.43–2.59 Å, 2 Si at 2.53 Å, 6 Hf at 3.02–3.04 Å
Si ×4 at 0.2606 0.0000 0.9920; neighbours 4 V at 2.53–2.56 Å, 6 Hf at 2.82–3.03 Å
Si ×4 at 0.0000 0.7612 0.5907; neighbours 1 Si at 2.47 Å, 2 V at 2.48–2.54 Å, 6 Hf at 2.93–2.99 Å
Volume 47.1 Å³ per formula unit, formation energy -1.37 eV per formula unit

Hf2VSi2
Space group I4/mmm (No. 139), 10 atoms in the conventional cell
Cell: a = 3.354 Å, c = 14.720 Å
Hf ×4 at 0.5000 0.5000 0.8147; neighbours 1 V at 2.73 Å, 5 Si at 2.80–3.40 Å, 8 Hf at 3.04–3.35 Å
V ×2 at 0.5000 0.5000 0.0000; neighbours 8 Si at 2.67 Å, 2 Hf at 2.73 Å, 4 V at 3.35 Å
Si ×4 at 0.5000 0.5000 0.5839; neighbours 1 Si at 2.47 Å, 4 V at 2.67 Å, 5 Hf at 2.80–3.40 Å
Volume 82.8 Å³ per formula unit, formation energy -1.58 eV per formula unit

HfW4Si
Space group F-43m (No. 216), 24 atoms in the conventional cell
Cell: a = 7.440 Å
Hf ×4 at 0.7500 0.7500 0.2500; neighbours 12 W at 3.09 Å, 4 Si at 3.22 Å
Si ×4 at 0.5000 0.5000 0.5000; neighbours 12 W at 3.08 Å, 4 Hf at 3.22 Å
W ×16 at 0.8746 0.6254 0.6254; neighbours 6 W at 2.62–2.64 Å, 3 Si at 3.08 Å, 3 Hf at 3.09 Å
Volume 103.0 Å³ per formula unit, formation energy 2.23 eV per formula unit
Same arrangement of atoms: TbNi4Cd, YbNi4In, ErCu4Ag, LuNi4Cd

HfWSi
Space group Pnma (No. 62), 12 atoms in the conventional cell
Cell: a = 6.862 Å, b = 3.510 Å, c = 8.130 Å
Hf ×4 at 0.0408 0.7500 0.1669; neighbours 5 Si at 2.70–2.90 Å, 6 W at 2.97–3.35 Å, 6 Hf at 3.28–3.69 Å
Si ×4 at 0.2573 0.7500 0.8599; neighbours 4 W at 2.51–2.67 Å, 5 Hf at 2.70–2.90 Å
W ×4 at 0.1344 0.7500 0.5605; neighbours 4 Si at 2.51–2.67 Å, 4 W at 2.73–3.51 Å, 6 Hf at 2.97–3.35 Å
Volume 49.0 Å³ per formula unit, formation energy -1.98 eV per formula unit

HfWSi
Space group Amm2 (No. 38), 24 atoms in the conventional cell
Cell: a = 8.513 Å, b = 5.253 Å, c = 8.939 Å
Hf ×4 at 0.3144 0.0000 0.3357; neighbours 7 Si at 3.02–3.13 Å, 5 W at 3.04–3.08 Å, 4 Hf at 3.15–3.21 Å
Hf ×4 at 0.1888 0.0000 0.6673; neighbours 5 Si at 2.94–3.10 Å, 7 W at 3.02–3.09 Å, 4 Hf at 3.15–3.21 Å
Si ×4 at 0.2451 0.0000 0.9914; neighbours 4 W at 2.54–2.60 Å, 6 Hf at 2.94–3.13 Å
Si ×4 at 0.5000 0.2311 0.5893; neighbours 1 Si at 2.43 Å, 2 W at 2.59–2.60 Å, 6 Hf at 3.00–3.06 Å
W ×2 at 0.5000 0.0000 0.8447; neighbours 6 Si at 2.54–2.60 Å, 6 Hf at 3.07–3.09 Å
W ×4 at 0.0000 0.7557 0.4113; neighbours 4 W at 2.55–2.69 Å, 2 Si at 2.58 Å, 6 Hf at 3.02–3.08 Å
W ×2 at 0.0000 0.0000 0.1654; neighbours 4 W at 2.55–2.64 Å, 2 Si at 2.60 Å, 6 Hf at 3.08 Å
Volume 50.0 Å³ per formula unit, formation energy -1.05 eV per formula unit

---

## Relaxed crystal structures (±0.05 eV/atom)

### Sm3Hf
Space group I4/mmm (No. 139), 8 atoms in the conventional cell
Cell: a = 4.873 Å, c = 9.665 Å
Sm ×4 at 0.0000 0.5000 0.2500; neighbours 14 Sm at 3.43–4.87 Å, 4 Hf at 3.43 Å
Sm ×2 at 0.0000 0.0000 0.5000; neighbours 12 Sm at 3.43–4.87 Å, 4 Hf at 3.45 Å
Hf ×2 at 0.5000 0.5000 0.5000; neighbours 12 Sm at 3.43 Å
Volume 114.8 Å³ per formula unit, formation energy 0.154 eV/atom
Same arrangement of atoms: U3Hg, TbCe3

### SmHf
Space group P-6m2 (No. 187), 2 atoms in the conventional cell
Cell: a = 3.315 Å, c = 5.470 Å
Sm ×1 at 0.0000 0.0000 0.0000; neighbours 6 Sm at 3.31 Å, 6 Hf at 3.34 Å
Hf ×1 at 0.3333 0.6667 0.5000; neighbours 6 Hf at 3.31 Å, 6 Sm at 3.34 Å
Volume 52.0 Å³ per formula unit, formation energy 0.174 eV/atom
Same arrangement of atoms: NdTm, BaPm, TiAu, TcRu

### Hf5Sn4
Space group P6_3/mcm (No. 193), 18 atoms in the conventional cell
Cell: a = 8.658 Å, c = 5.859 Å
Hf ×4 at 0.3333 0.6667 0.0000; neighbours 8 Hf at 2.93–3.46 Å, 6 Sn at 3.06 Å
Hf ×6 at 0.2810 0.0000 0.2500; neighbours 7 Sn at 2.84–3.07 Å, 10 Hf at 3.46–4.21 Å
Sn ×2 at 0.0000 0.0000 0.0000; neighbours 6 Hf at 2.84 Å, 2 Sn at 2.93 Å
Sn ×6 at 0.6132 0.0000 0.2500; neighbours 9 Hf at 2.88–3.07 Å
Volume 190.2 Å³ per formula unit, formation energy -0.556 eV/atom
Same arrangement of atoms: Th5Sn4, Ti5Ga4, Zr5Sn4, Nb5Ga4

### Hf5Sn3
Space group P6_3/mcm (No. 193), 16 atoms in the conventional cell
Cell: a = 8.350 Å, c = 5.684 Å
Hf ×4 at 0.3333 0.6667 0.0000; neighbours 8 Hf at 2.84–3.52 Å, 6 Sn at 2.94 Å
Hf ×6 at 0.7555 0.0000 0.7500; neighbours 5 Sn at 2.87–3.10 Å, 10 Hf at 3.50–3.54 Å
Sn ×6 at 0.3931 0.0000 0.7500; neighbours 9 Hf at 2.87–3.10 Å, 2 Sn at 3.36 Å
Volume 171.6 Å³ per formula unit, formation energy -0.550 eV/atom
Same arrangement of atoms: Sc5Pb3, Zr5Ir3

### Hf3Sn
Space group Pm-3m (No. 221), 4 atoms in the conventional cell
Cell: a = 4.397 Å
Hf ×3 at 0.0000 0.5000 0.5000; neighbours 8 Hf at 3.11 Å, 4 Sn at 3.11 Å
Sn ×1 at 0.0000 0.0000 0.0000; neighbours 12 Hf at 3.11 Å
Volume 85.0 Å³ per formula unit, formation energy -0.338 eV/atom
Same arrangement of atoms: Eu3Th, CaMg3, K3Cd, Mg3Tl

### HfTa
Space group Amm2 (No. 38), 4 atoms in the conventional cell
Cell: a = 4.717 Å, b = 3.467 Å, c = 4.872 Å
Hf ×2 at 0.5000 0.0000 0.9625; neighbours 8 Ta at 2.95–3.66 Å, 6 Hf at 2.99–3.47 Å
Ta ×2 at 0.0000 0.0000 0.5371; neighbours 8 Hf at 2.95–3.66 Å, 6 Ta at 2.99–3.47 Å
Volume 39.8 Å³ per formula unit, formation energy 0.158 eV/atom